## Polymorphs of Mg14LaSi (calculated, machine-learned potential, ±10 kJ/mol)

1) Amm2, 371.7 Å³ per formula unit, energy above the lowest 0.0 kJ/mol; a = 10.303 Å, b = 6.210 Å, c = 11.621 Å
   La: 2 Si at 3.14 Å, 14 Mg at 3.22–4.14 Å
   Mg: 8 to 12 Mg at 3.00–3.46 Å, 0 to 1 Si at 2.85–3.01 Å, 0 to 2 La at 3.22–4.14 Å
   Si: 4 Mg at 2.85–3.01 Å, 2 La at 3.14 Å

2) P-6m2, 370.9 Å³ per formula unit, energy above the lowest 67.3 kJ/mol; a = 6.452 Å, c = 10.289 Å
   La: 12 Mg at 3.23–3.30 Å
   Mg: 10 to 12 Mg at 3.06–3.39 Å, 0 to 2 La at 3.23–3.30 Å, 0 to 1 Si at 3.01 Å
   Si: 6 Mg at 3.01 Å

## Crystal structures (±5 kJ/mol per atom)

### LaSi
Space group Pnma (No. 62), 8 atoms in the conventional cell
Cell: a = 8.412 Å, b = 3.990 Å, c = 6.019 Å
La ×4 at 0.1798 0.2500 0.3867; neighbours 7 Si at 3.13–3.28 Å, 10 La at 3.80–4.52 Å
Si ×4 at 0.0338 0.2500 0.8833; neighbours 2 Si at 2.50 Å, 7 La at 3.13–3.28 Å
Volume 50.5 Å³ per formula unit, formation energy −153 kJ/mol

### LaSi10
Space group P6_3/mmc (No. 194), 22 atoms in the conventional cell
Cell: a = 9.550 Å, c = 4.737 Å
La ×2 at 0.6667 0.3333 0.7500; neighbours 18 Si at 3.14–3.41 Å, 2 La at 4.74 Å
Si ×2 at 0.0000 0.0000 0.7500; neighbours 5 Si at 2.37 Å
Si ×6 at 0.5230 0.4770 0.2500; neighbours 4 Si at 2.42–2.49 Å, 3 La at 3.14–3.35 Å
Si ×6 at 0.8153 0.6305 0.2500; neighbours 4 Si at 2.42–2.47 Å, 2 La at 3.41 Å
Si ×6 at 0.8569 0.7137 0.7500; neighbours 3 Si at 2.37–2.47 Å, 1 La at 3.15 Å
Volume 187.0 Å³ per formula unit, formation energy 79 kJ/mol

### LaSi2
Space group I4_1/amd (No. 141), 12 atoms in the conventional cell, origin choice 2
Cell: a = 4.315 Å, c = 13.727 Å
La ×4 at 0.5000 0.7500 0.3750; neighbours 12 Si at 3.13–3.27 Å, 8 La at 4.05–4.32 Å
Si ×8 at 0.0000 0.7500 0.7101; neighbours 3 Si at 2.34–2.42 Å, 6 La at 3.13–3.27 Å
Volume 63.9 Å³ per formula unit, formation energy −195 kJ/mol
Same arrangement of atoms: EuSi2, CaSi2, SrSi2, NdSi2

## La3Si2S8T, T = Cl, Br and I, space group C2/c (No. 15) (±0.03 eV/atom)

compound    a (Å)   b (Å)  c (Å)   β (°)  volume per formula unit (Å³)  energy of formation (eV/atom)
La3Si2S8Cl  15.538  7.780  10.976  96.6   329.5                         -1.860
La3Si2S8Br  15.708  7.817  10.937  97.1   333.2                         -1.831
La3Si2S8I   15.984  7.890  10.886  97.8   340.0                         -1.791

## Polymorphs of Mg6LaSi (±5 kJ/mol)

1) Pm, 188.6 Å³ per formula unit, energy above the lowest 0.0 kJ/mol; a = 6.296 Å, b = 4.653 Å, c = 6.727 Å, β = 106.9 °
   La (0.830, 0.500, 0.572): 2 Si at 3.18 Å, 11 Mg at 3.22–3.64 Å, 2 La at 4.65 Å
   Mg (0.358, 0.500, 0.185): 2 Si at 2.74 Å, 7 Mg at 3.02–3.37 Å, 1 La at 3.34 Å
   Mg (0.857, 0.500, 0.093): 9 Mg at 2.92–3.44 Å, 2 La at 3.28–3.46 Å
   Mg (0.365, 0.500, 0.711): 8 Mg at 2.91–3.40 Å, 2 La at 3.22–3.32 Å
   Mg (0.155, 0.000, 0.909): 10 Mg at 3.02–3.44 Å, 1 Si at 3.09 Å, 2 La at 3.47 Å
   Mg (0.645, 0.000, 0.854): 1 Si at 2.86 Å, 7 Mg at 2.91–3.47 Å, 2 La at 3.41 Å
   Mg (0.193, 0.000, 0.412): 1 Si at 2.99 Å, 9 Mg at 3.06–3.47 Å, 2 La at 3.64 Å
   Si (0.596, 0.000, 0.263): 5 Mg at 2.74–3.09 Å, 2 La at 3.18 Å
2) Amm2, 191.3 Å³ per formula unit, energy above the lowest 3.5 kJ/mol; a = 4.842 Å, b = 5.902 Å, c = 13.388 Å
   La (0.000, 0.500, 0.698): 2 Si at 3.10 Å, 14 Mg at 3.26–4.00 Å, 2 La at 4.84 Å
   Mg (0.000, 0.246, 0.940): 8 Mg at 2.90–3.49 Å, 1 Si at 2.93 Å, 2 La at 3.57–3.75 Å
   Mg (0.500, 0.750, 0.573): 2 Si at 2.93 Å, 6 Mg at 2.95–3.21 Å, 2 La at 3.29 Å
   Mg (0.500, 0.500, 0.862): 8 Mg at 3.03–3.19 Å, 2 La at 3.26 Å
   Mg (0.500, 0.000, 0.786): 8 Mg at 3.12–3.49 Å, 4 La at 4.00 Å
   Si (0.000, 0.000, 0.627): 6 Mg at 2.93 Å, 2 La at 3.10 Å

## Polymorphs of LaSiP3 (±7 meV/atom)

1) Pna2_1, 107.4 Å³ per formula unit, energy above the lowest 0 meV/atom; a = 5.895 Å, b = 25.419 Å, c = 5.734 Å
   La: 9 P at 2.95–3.29 Å, 2 Si at 3.71–3.91 Å, 4 La at 4.10–4.14 Å
   Si: 4 P at 2.19–2.26 Å, 2 La at 3.71–3.91 Å
   P: 0 to 3 Si at 2.19–2.26 Å, 1 to 4 La at 2.95–3.29 Å, 0 to 2 P at 2.26–2.29 Å
2) P1, 107.3 Å³ per formula unit, energy above the lowest 8 meV/atom; a = 5.756 Å, b = 5.843 Å, c = 25.513 Å, α = 89.8 °, β = 90.0 °, γ = 90.0 °
   La: 9 P at 2.94–3.36 Å, 2 Si at 3.69–3.90 Å, 5 La at 4.07–5.00 Å
   Si: 4 P at 2.18–2.26 Å, 2 La at 3.69–3.90 Å
   P: 0 to 2 P at 2.26–2.34 Å, 1 to 4 La at 2.94–3.36 Å, 0 to 3 Si at 2.18–2.26 Å

## Crystal structures (±0.05 eV per atom)

### Mg14LaSi
Space group P-6m2 (No. 187), 16 atoms in the conventional cell
Cell: a = 6.452 Å, c = 10.289 Å
La ×1 at 0.6667 0.3333 0.0000; neighbours 12 Mg at 3.23–3.30 Å
Mg ×3 at 0.6833 0.8417 0.0000; neighbours 10 Mg at 3.06–3.39 Å, 2 La at 3.23 Å
Mg ×3 at 0.6559 0.8280 0.5000; neighbours 10 Mg at 3.07–3.33 Å
Mg ×6 at 0.8296 0.1704 0.2670; neighbours 1 Si at 3.01 Å, 10 Mg at 3.07–3.31 Å, 1 La at 3.30 Å
Mg ×2 at 0.3333 0.6667 0.2365; neighbours 12 Mg at 3.12–3.26 Å
Si ×1 at 0.6667 0.3333 0.5000; neighbours 6 Mg at 3.01 Å
Volume 370.9 Å³ per formula unit, formation energy 0.52 eV per formula unit
Same arrangement of atoms: Mg14ZrSi

### SrMg14Si
Space group Amm2 (No. 38), 32 atoms in the conventional cell
Cell: a = 10.330 Å, b = 6.262 Å, c = 11.630 Å
Sr ×2 at 0.5000 0.0000 0.6842; neighbours 2 Si at 3.17 Å, 14 Mg at 3.25–4.17 Å
Mg ×2 at 0.0000 0.5000 0.6723; neighbours 12 Mg at 3.13–3.37 Å
Mg ×2 at 0.0000 0.0000 0.6671; neighbours 12 Mg at 3.13–3.32 Å
Mg ×4 at 0.5000 0.7406 0.4378; neighbours 1 Si at 2.83 Å, 8 Mg at 3.01–3.33 Å, 2 Sr at 3.29–3.31 Å
Mg ×4 at 0.0000 0.7568 0.4173; neighbours 12 Mg at 3.05–3.47 Å
Mg ×8 at 0.2430 0.7477 0.5779; neighbours 10 Mg at 3.10–3.43 Å, 1 Sr at 3.33 Å
Mg ×4 at 0.2804 0.0000 0.3186; neighbours 1 Si at 3.04 Å, 11 Mg at 3.12–3.47 Å, 2 Sr at 4.17 Å
Mg ×4 at 0.2361 0.5000 0.3369; neighbours 11 Mg at 3.07–3.40 Å, 1 Sr at 3.25 Å
Si ×2 at 0.5000 0.5000 0.6439; neighbours 4 Mg at 2.83–3.04 Å, 2 Sr at 3.17 Å
Volume 376.1 Å³ per formula unit, formation energy 0.52 eV per formula unit

### Na3CuH17B8O23
Space group P-1 (No. 2), 104 atoms in the conventional cell
Cell: a = 8.965 Å, b = 10.655 Å, c = 11.703 Å, α = 103.38 °, β = 110.49 °, γ = 108.77 °
Na ×2 at 0.1528 0.9200 0.1275; neighbours 7 O at 2.34–2.82 Å
Na ×2 at 0.1485 0.9493 0.6296; neighbours 6 O at 2.29–2.53 Å
Na ×2 at 0.4369 0.7891 0.1378; neighbours 6 O at 2.35–2.64 Å
Cu ×2 at 0.4634 0.5103 0.6151; neighbours 4 O at 1.92–1.95 Å
B ×2 at 0.7647 0.7831 0.4154; neighbours 4 O at 1.46–1.48 Å
B ×2 at 0.7764 0.5564 0.2759; neighbours 4 O at 1.43–1.50 Å
B ×2 at 0.4698 0.6874 0.8557; neighbours 4 O at 1.44–1.50 Å
B ×2 at 0.7692 0.7526 0.8387; neighbours 4 O at 1.47 Å
B ×2 at 0.7423 0.7597 0.6217; neighbours 3 O at 1.35–1.38 Å
B ×2 at 0.7528 0.8751 0.0404; neighbours 3 O at 1.35–1.38 Å
B ×2 at 0.1994 0.6556 0.6755; neighbours 3 O at 1.36–1.37 Å
B ×2 at 0.9827 0.8014 0.3259; neighbours 3 O at 1.35–1.39 Å
H ×2 at 0.0919 0.7427 0.9130; neighbours 1 O at 0.98 Å
H ×2 at 0.3348 0.5273 0.9813; neighbours 1 O at 0.99 Å
H ×2 at 0.6529 0.2638 0.5557; neighbours 1 O at 0.98 Å
H ×2 at 0.9969 0.3654 0.4789; neighbours 1 O at 0.98 Å
H ×2 at 0.4418 0.5183 0.1122; neighbours 1 O at 0.97 Å
H ×2 at 0.9064 0.4565 0.6236; neighbours 1 O at 0.97 Å
H ×2 at 0.5618 0.8356 0.3962; neighbours 1 O at 0.97 Å
H ×2 at 0.1539 0.9927 0.3690; neighbours 1 O at 0.98 Å
H ×2 at 0.5055 0.0637 0.3509; neighbours 1 O at 0.98 Å
H ×2 at 0.8059 0.5170 0.6857; neighbours 1 O at 0.98 Å
H ×2 at 0.9582 0.0475 0.1867; neighbours 1 O at 0.98 Å
H ×2 at 0.5256 0.1003 0.2359; neighbours 1 O at 0.98 Å
H ×2 at 0.0504 0.6428 0.1693; neighbours 1 O at 0.97 Å
H ×2 at 0.6682 0.1325 0.5823; neighbours 1 O at 0.97 Å
H ×2 at 0.2661 0.8182 0.9050; neighbours 1 O at 0.97 Å
H ×2 at 0.8173 0.5993 0.8901; neighbours 1 O at 0.97 Å
H ×2 at 0.1473 0.5895 0.0967; neighbours 1 O at 0.96 Å
O ×2 at 0.5310 0.9802 0.7433; neighbours 2 H at 0.98 Å, 2 Na at 2.40 Å
O ×2 at 0.2122 0.5563 0.3922; neighbours 2 H at 0.97 Å
O ×2 at 0.1211 0.6688 0.1243; neighbours 2 H at 0.96 Å, 2 Na at 2.59–2.64 Å
O ×2 at 0.4156 0.8403 0.4718; neighbours 2 H at 0.97 Å
O ×2 at 0.2180 0.8094 0.9665; neighbours 2 H at 0.97 Å, 2 Na at 2.34–2.37 Å
O ×2 at 0.3400 0.5346 0.0682; neighbours 2 H at 0.97 Å, 1 Na at 2.40 Å
O ×2 at 0.8527 0.6540 0.8406; neighbours 1 H at 0.97 Å, 1 B at 1.47 Å
O ×2 at 0.1067 0.7121 0.6000; neighbours 1 H at 0.98 Å, 1 B at 1.37 Å, 1 Na at 2.35 Å
O ×2 at 0.1274 0.8935 0.3200; neighbours 1 H at 0.98 Å, 1 B at 1.39 Å, 1 Na at 2.41 Å
O ×2 at 0.8395 0.9801 0.1662; neighbours 1 H at 0.98 Å, 1 B at 1.38 Å, 1 Na at 2.29 Å
O ×2 at 0.6358 0.8320 0.3527; neighbours 1 H at 0.97 Å, 1 B at 1.46 Å, 2 Na at 2.35–2.41 Å
O ×2 at 0.8134 0.8296 0.7566; neighbours 2 B at 1.38–1.47 Å, 1 Na at 2.56 Å
O ×2 at 0.1324 0.5104 0.6413; neighbours 2 B at 1.36–1.50 Å
O ×2 at 0.8189 0.8323 0.5593; neighbours 2 B at 1.37–1.48 Å, 1 Na at 2.53 Å
O ×2 at 0.6034 0.6277 0.5540; neighbours 1 B at 1.35 Å, 2 Cu at 1.92 Å
O ×2 at 0.7032 0.6269 0.3525; neighbours 2 B at 1.47 Å, 1 Cu at 1.94 Å
O ×2 at 0.9111 0.6586 0.2570; neighbours 2 B at 1.35–1.46 Å
O ×2 at 0.5766 0.6686 0.7865; neighbours 2 B at 1.47 Å, 1 Cu at 1.95 Å
O ×2 at 0.5783 0.7885 0.9927; neighbours 2 B at 1.35–1.45 Å, 1 Na at 2.45 Å
O ×2 at 0.8460 0.8623 0.9717; neighbours 2 B at 1.36–1.47 Å, 2 Na at 2.48–2.82 Å
O ×2 at 0.3551 0.7488 0.7853; neighbours 2 B at 1.36–1.50 Å
O ×2 at 0.9248 0.8605 0.4059; neighbours 2 B at 1.35–1.46 Å, 2 Na at 2.39 Å
O ×2 at 0.3622 0.5504 0.8499; neighbours 2 B at 1.43 Å
Volume 456.9 Å³ per formula unit, formation energy -96.47 eV per formula unit

### CuSmSe2
Space group P2_1/c (No. 14), 16 atoms in the conventional cell
Cell: a = 6.648 Å, b = 7.347 Å, c = 7.038 Å, β = 97.25 °
Sm ×4 at 0.6956 0.4533 0.3017; neighbours 7 Se at 2.90–3.11 Å
Cu ×4 at 0.0751 0.1601 0.5495; neighbours 4 Se at 2.43–2.56 Å
Se ×4 at 0.4233 0.2747 0.0003; neighbours 1 Cu at 2.43 Å, 4 Sm at 2.90–2.95 Å
Se ×4 at 0.9007 0.3899 0.7180; neighbours 3 Cu at 2.44–2.56 Å, 3 Sm at 2.94–3.11 Å
Volume 85.3 Å³ per formula unit, formation energy -5.96 eV per formula unit

### Mg14LaB
Space group Amm2 (No. 38), 32 atoms in the conventional cell
Cell: a = 10.219 Å, b = 6.037 Å, c = 11.940 Å
La ×2 at 0.5000 0.5000 0.6935; neighbours 2 B at 3.13 Å, 14 Mg at 3.18–3.63 Å
Mg ×2 at 0.0000 0.5000 0.6708; neighbours 12 Mg at 3.02–3.41 Å
Mg ×2 at 0.0000 0.0000 0.6868; neighbours 10 Mg at 3.02–3.47 Å
Mg ×4 at 0.5000 0.7660 0.4552; neighbours 1 B at 2.48 Å, 8 Mg at 2.83–3.34 Å, 2 La at 3.27–3.43 Å
Mg ×4 at 0.0000 0.7460 0.4261; neighbours 10 Mg at 2.97–3.47 Å
Mg ×8 at 0.2454 0.7504 0.5775; neighbours 9 Mg at 2.99–3.44 Å, 1 La at 3.31 Å
Mg ×4 at 0.2379 0.0000 0.3366; neighbours 11 Mg at 3.07–3.44 Å, 1 La at 3.18 Å
Mg ×4 at 0.3365 0.5000 0.2891; neighbours 1 B at 2.57 Å, 7 Mg at 3.05–3.34 Å, 2 La at 3.63 Å
B ×2 at 0.5000 0.0000 0.6257; neighbours 4 Mg at 2.48–2.57 Å, 2 La at 3.13 Å
Volume 368.3 Å³ per formula unit, formation energy 1.89 eV per formula unit

### Gd3Pd7P4
Space group C2/m (No. 12), 28 atoms in the conventional cell
Cell: a = 15.278 Å, b = 3.971 Å, c = 9.380 Å, β = 125.98 °
Gd ×4 at 0.1805 0.5000 0.1778; neighbours 4 P at 2.91–2.96 Å, 10 Pd at 2.97–3.17 Å, 4 Gd at 3.95–4.46 Å
Gd ×2 at 0.5000 0.5000 0.5000; neighbours 6 P at 2.95 Å, 10 Pd at 3.23–3.45 Å, 4 Gd at 3.95–3.97 Å
P ×4 at 0.3405 0.0000 0.2460; neighbours 5 Pd at 2.46–2.59 Å, 4 Gd at 2.91–2.96 Å
P ×4 at 0.1056 0.0000 0.3190; neighbours 6 Pd at 2.43–2.55 Å, 3 Gd at 2.95–2.96 Å
Pd ×4 at 0.6940 0.0000 0.5283; neighbours 4 P at 2.46–2.55 Å, 3 Pd at 2.76–2.87 Å, 5 Gd at 3.00–3.45 Å
Pd ×4 at 0.0104 0.5000 0.7853; neighbours 3 P at 2.45 Å, 5 Pd at 2.76–2.90 Å, 4 Gd at 3.01–3.26 Å
Pd ×4 at 0.1686 0.0000 0.9238; neighbours 3 P at 2.50–2.59 Å, 5 Pd at 2.79–3.05 Å, 4 Gd at 2.97–3.23 Å
Pd ×2 at 0.0000 0.0000 0.0000; neighbours 2 P at 2.43 Å, 6 Pd at 2.90–3.05 Å, 4 Gd at 2.99 Å
Volume 230.3 Å³ per formula unit, formation energy -14.98 eV per formula unit

### K2LiC3N3S3
Space group Pna2_1 (No. 33), 48 atoms in the conventional cell
Cell: a = 11.971 Å, b = 9.395 Å, c = 8.434 Å
K ×4 at 0.3244 0.3703 0.0313; neighbours 3 N at 2.92–2.94 Å, 5 S at 3.21–3.47 Å
K ×4 at 0.3305 0.3841 0.5315; neighbours 3 N at 2.87–3.02 Å, 5 S at 3.20–3.52 Å
Li ×4 at 0.4161 0.0332 0.8878; neighbours 3 N at 1.99–2.06 Å, 1 S at 2.57 Å
C ×4 at 0.5452 0.2678 0.7757; neighbours 1 N at 1.18 Å, 1 S at 1.64 Å
C ×4 at 0.3676 0.0669 0.2420; neighbours 1 N at 1.18 Å, 1 S at 1.64 Å
C ×4 at 0.1137 0.2482 0.2852; neighbours 1 N at 1.18 Å, 1 S at 1.64 Å
S ×4 at 0.3275 0.6699 0.2609; neighbours 1 C at 1.64 Å, 4 K at 3.37–3.52 Å
S ×4 at 0.1141 0.5628 0.9347; neighbours 1 C at 1.64 Å, 1 Li at 2.57 Å, 2 K at 3.20 Å
S ×4 at 0.4548 0.5970 0.7770; neighbours 1 C at 1.64 Å, 4 K at 3.24–3.40 Å
N ×4 at 0.4535 0.2232 0.7870; neighbours 1 C at 1.18 Å, 1 Li at 2.03 Å, 2 K at 2.92–3.02 Å
N ×4 at 0.3560 0.0696 0.1036; neighbours 1 C at 1.18 Å, 1 Li at 1.99 Å, 2 K at 2.90–2.92 Å
N ×4 at 0.1615 0.3576 0.2918; neighbours 1 C at 1.18 Å, 1 Li at 2.06 Å, 2 K at 2.87–2.94 Å
Volume 237.2 Å³ per formula unit, formation energy -6.03 eV per formula unit

### TmPt3
Space group Pm-3m (No. 221), 4 atoms in the conventional cell
Cell: a = 4.040 Å
Tm ×1 at 0.5000 0.5000 0.5000; neighbours 12 Pt at 2.86 Å, 6 Tm at 4.04 Å
Pt ×3 at 0.0000 0.0000 0.5000; neighbours 4 Tm at 2.86 Å, 8 Pt at 2.86 Å
Volume 65.9 Å³ per formula unit, formation energy -4.14 eV per formula unit
Same arrangement of atoms: NbRu3, DyPb3, HfPd3, CsAc3

## Polymorphs of La5Si3 (±1.2 kcal/mol)

1) P6_3/mcm, 235.6 Å³ per formula unit, energy above the lowest 7.3 kcal/mol; a = 8.927 Å, c = 6.826 Å
   La (0.333, 0.667, 0.000): 6 Si at 3.24 Å, 11 La at 3.41–5.15 Å
   La (0.751, 0.000, 0.750): 5 Si at 3.07–3.65 Å, 10 La at 3.82–4.07 Å
   Si (0.393, 0.000, 0.750): 9 La at 3.07–3.65 Å
2) I4/mcm, 221.4 Å³ per formula unit, energy above the lowest 0.0 kcal/mol; a = 7.963 Å, c = 13.965 Å
   La (0.822, 0.678, 0.353): 5 Si at 3.12–3.26 Å, 11 La at 3.29–4.14 Å
   La (0.500, 0.500, 0.000): 6 Si at 3.21–3.49 Å, 8 La at 3.58 Å
   Si (0.113, 0.613, 0.500): 1 Si at 2.54 Å, 8 La at 3.12–3.21 Å
   Si (0.500, 0.500, 0.250): 10 La at 3.26–3.49 Å